Crystal structures (computed, from a machine-learned potential, ±3 kJ/mol per atom)

### Rb3MoF6
Space group Fm-3m (No. 225), 40 atoms in the conventional cell
Cell: a = 9.229 Å
Rb ×8 at 0.2500 0.2500 0.2500; neighbours 12 F at 3.27 Å
Rb ×4 at 0.5000 0.0000 0.5000; neighbours 6 F at 2.58 Å
Mo ×4 at 0.0000 0.0000 0.5000; neighbours 6 F at 2.04 Å
F ×24 at 0.2206 0.0000 0.5000; neighbours 1 Mo at 2.04 Å, 5 Rb at 2.58–3.27 Å
Volume 196.5 Å³ per formula unit, formation energy -2698 kJ/mol
Same arrangement of atoms: Rb3LuCl6, Cs3GaBr6, K3SbCl6, Cs3AsCl6

### ZnMoF5
Space group C2/c (No. 15), 28 atoms in the conventional cell
Cell: a = 8.537 Å, b = 6.408 Å, c = 7.604 Å, β = 115.24 °
Zn ×4 at 0.0000 0.5149 0.2500; neighbours 4 F at 1.91–1.99 Å
Mo ×4 at 0.5000 0.5000 0.5000; neighbours 6 F at 2.03–2.06 Å
F ×4 at 0.0000 0.1252 0.7500; neighbours 2 Mo at 2.06 Å
F ×8 at 0.2437 0.4400 0.8525; neighbours 1 Zn at 1.91 Å, 1 Mo at 2.03 Å
F ×8 at 0.9702 0.6928 0.5442; neighbours 1 Zn at 1.99 Å, 1 Mo at 2.03 Å
Volume 94.1 Å³ per formula unit, formation energy -1657 kJ/mol

### NF2
Space group P-1 (No. 2), 12 atoms in the conventional cell
Cell: a = 4.246 Å, b = 6.739 Å, c = 6.897 Å, α = 66.38 °, β = 89.96 °, γ = 89.97 °
N ×2 at 0.0251 0.2417 0.7419; neighbours 2 F at 1.35 Å
N ×2 at 0.4767 0.2425 0.2422; neighbours 2 F at 1.35 Å
F ×2 at 0.2733 0.3703 0.6505; neighbours 1 N at 1.35 Å
F ×2 at 0.5309 0.1455 0.1082; neighbours 1 N at 1.35 Å
F ×2 at 0.9682 0.1426 0.6101; neighbours 1 N at 1.35 Å
F ×2 at 0.7736 0.6279 0.8482; neighbours 1 N at 1.36 Å
Volume 45.2 Å³ per formula unit, formation energy 18 kJ/mol

### NF
Space group P2_1 (No. 4), 4 atoms in the conventional cell
Cell: a = 3.328 Å, b = 6.589 Å, c = 3.935 Å, β = 114.79 °
N ×2 at 0.7096 0.2394 0.4110; neighbours 1 F at 1.32 Å
F ×2 at 0.5779 0.3852 0.1591; neighbours 1 N at 1.32 Å
Volume 39.2 Å³ per formula unit, formation energy 227 kJ/mol

### NaNS2O4F2
Space group P2_1/c (No. 14), 80 atoms in the conventional cell
Cell: a = 9.321 Å, b = 11.828 Å, c = 12.695 Å, β = 126.62 °
Na ×4 at 0.7892 0.4884 0.7407; neighbours 6 O at 2.30–2.40 Å
Na ×4 at 0.0603 0.6708 0.6693; neighbours 6 O at 2.33–2.92 Å, 1 N at 2.58 Å
S ×4 at 0.9464 0.8626 0.8246; neighbours 2 O at 1.41–1.43 Å, 1 F at 1.55 Å, 1 N at 1.57 Å
S ×4 at 0.6163 0.6494 0.4563; neighbours 2 O at 1.42 Å, 1 N at 1.55 Å, 1 F at 1.56 Å
S ×4 at 0.5474 0.8592 0.3419; neighbours 2 O at 1.42 Å, 1 F at 1.55 Å, 1 N at 1.57 Å
S ×4 at 0.1164 0.6761 0.9755; neighbours 2 O at 1.42 Å, 1 F at 1.55 Å, 1 N at 1.57 Å
N ×4 at 0.0282 0.7948 0.9554; neighbours 2 S at 1.57 Å, 1 Na at 2.58 Å
N ×4 at 0.6719 0.7723 0.4541; neighbours 2 S at 1.55–1.57 Å
O ×4 at 0.0351 0.8440 0.7650; neighbours 1 S at 1.43 Å, 2 Na at 2.40–2.46 Å
O ×4 at 0.0438 0.6122 0.8581; neighbours 1 S at 1.43 Å, 2 Na at 2.40–2.59 Å
O ×4 at 0.4408 0.6306 0.4185; neighbours 1 S at 1.42 Å, 1 Na at 2.34 Å
O ×4 at 0.1362 0.6230 0.0836; neighbours 1 S at 1.42 Å, 2 Na at 2.31–2.92 Å
O ×4 at 0.3632 0.8302 0.2588; neighbours 1 S at 1.42 Å, 1 Na at 2.33 Å
O ×4 at 0.6290 0.8982 0.2834; neighbours 1 S at 1.42 Å, 1 Na at 2.30 Å
O ×4 at 0.9108 0.9748 0.8410; neighbours 1 S at 1.41 Å, 1 Na at 2.35 Å
O ×4 at 0.7622 0.5988 0.5756; neighbours 1 S at 1.43 Å, 2 Na at 2.35–2.43 Å
F ×4 at 0.7606 0.8069 0.7281; neighbours 1 S at 1.55 Å
F ×4 at 0.6168 0.5893 0.3471; neighbours 1 S at 1.56 Å
F ×4 at 0.5620 0.9603 0.4256; neighbours 1 S at 1.55 Å
F ×4 at 0.3084 0.7046 0.0229; neighbours 1 S at 1.55 Å
Volume 140.4 Å³ per formula unit, formation energy -1420 kJ/mol

### NaScN2F6
Space group P1 (No. 1), 10 atoms in the conventional cell
Cell: a = 6.386 Å, b = 6.422 Å, c = 6.532 Å, α = 62.32 °, β = 60.83 °, γ = 89.73 °
Na ×1 at 0.5838 0.1797 0.6573; neighbours 4 F at 2.16 Å
Sc ×1 at 0.8367 0.9202 0.1573; neighbours 4 F at 1.90 Å
N ×1 at 0.2875 0.3661 0.2545; neighbours 1 F at 1.32 Å
N ×1 at 0.9622 0.6488 0.7798; neighbours 1 F at 1.32 Å
F ×1 at 0.7006 0.5740 0.3939; neighbours 1 Sc at 1.90 Å, 1 Na at 2.16 Å
F ×1 at 0.1352 0.7491 0.5152; neighbours 1 N at 1.32 Å
F ×1 at 0.7802 0.0517 0.3807; neighbours 1 Sc at 1.90 Å, 1 Na at 2.16 Å
F ×1 at 0.3490 0.4475 0.0008; neighbours 1 N at 1.32 Å
F ×1 at 0.6787 0.0547 0.9626; neighbours 1 Sc at 1.90 Å, 1 Na at 2.16 Å
F ×1 at 0.1861 0.0081 0.8980; neighbours 1 Sc at 1.90 Å, 1 Na at 2.16 Å
Volume 198.4 Å³ per formula unit, formation energy -1651 kJ/mol

### NbN3F12
Space group P1 (No. 1), 16 atoms in the conventional cell
Cell: a = 5.358 Å, b = 5.991 Å, c = 8.621 Å, α = 75.21 °, β = 76.20 °, γ = 85.11 °
Nb ×1 at 0.0588 0.0966 0.9152; neighbours 6 F at 1.82–2.27 Å
N ×1 at 0.5971 0.7678 0.2042; neighbours 2 F at 1.31 Å
N ×1 at 0.0830 0.2498 0.3570; neighbours 2 F at 1.34 Å
N ×1 at 0.8730 0.6521 0.5285; neighbours 2 F at 1.34 Å
F ×1 at 0.2578 0.8662 0.8328; neighbours 1 Nb at 1.85 Å
F ×1 at 0.7667 0.2302 0.0269; neighbours 1 Nb at 1.87 Å
F ×1 at 0.8415 0.1727 0.4064; neighbours 1 N at 1.34 Å
F ×1 at 0.9181 0.1689 0.7304; neighbours 1 Nb at 1.86 Å
F ×1 at 0.0970 0.6619 0.5726; neighbours 1 N at 1.35 Å
F ×1 at 0.1228 0.9488 0.1231; neighbours 1 Nb at 1.88 Å
F ×1 at 0.2885 0.3270 0.8563; neighbours 1 Nb at 1.82 Å
F ×1 at 0.0772 0.4125 0.2162; neighbours 1 N at 1.35 Å
F ×1 at 0.5258 0.5565 0.2797; neighbours 1 N at 1.31 Å
F ×1 at 0.6945 0.6837 0.6598; neighbours 1 N at 1.34 Å
F ×1 at 0.7795 0.8045 0.9841; neighbours 1 Nb at 2.27 Å
F ×1 at 0.5187 0.9009 0.3071; neighbours 1 N at 1.31 Å
Volume 259.8 Å³ per formula unit, formation energy -1658 kJ/mol

### NiN2F4
Space group I4/mmm (No. 139), 14 atoms in the conventional cell
Cell: a = 3.723 Å, c = 15.232 Å
Ni ×2 at 0.0000 0.0000 0.0000; neighbours 6 F at 1.71–1.86 Å
N ×4 at 0.5000 0.5000 0.8079
F ×4 at 0.5000 0.5000 0.6125; neighbours 1 Ni at 1.71 Å
F ×4 at 0.0000 0.5000 0.0000; neighbours 2 Ni at 1.86 Å
Volume 105.5 Å³ per formula unit, formation energy 400 kJ/mol